Crystal structures (computed, machine-learned potential, ±0.03 eV per atom)

### HoWBrO4
Space group P-1 (No. 2), 28 atoms in the conventional cell
Cell: a = 6.873 Å, b = 7.200 Å, c = 10.811 Å, α = 103.86 °, β = 107.72 °, γ = 94.04 °
Ho ×2 at 0.6555 0.1130 0.7306; neighbours 5 O at 2.25–2.91 Å, 3 Br at 2.87–2.89 Å
Ho ×2 at 0.3800 0.6598 0.7682; neighbours 6 O at 2.26–2.41 Å, 1 Br at 2.94 Å
W ×2 at 0.7292 0.8142 0.1328; neighbours 4 O at 1.76–1.81 Å, 1 Br at 3.52 Å
W ×2 at 0.7690 0.5908 0.6255; neighbours 5 O at 1.76–2.81 Å
Br ×2 at 0.2612 0.0048 0.5203; neighbours 2 Ho at 2.87–2.88 Å
Br ×2 at 0.1878 0.7166 0.9805; neighbours 2 Ho at 2.89–2.94 Å, 1 W at 3.52 Å
O ×2 at 0.6620 0.7301 0.9562; neighbours 1 W at 1.76 Å, 1 Ho at 2.26 Å
O ×2 at 0.9990 0.8792 0.2064; neighbours 1 W at 1.76 Å, 1 Ho at 2.25 Å
O ×2 at 0.6329 0.6384 0.1998; neighbours 1 W at 1.78 Å, 2 Ho at 2.26–2.91 Å
O ×2 at 0.4039 0.9871 0.8195; neighbours 1 W at 1.81 Å, 2 Ho at 2.27–2.44 Å
O ×2 at 0.0368 0.6556 0.6668; neighbours 1 W at 1.76 Å, 1 Ho at 2.27 Å
O ×2 at 0.7267 0.4045 0.6993; neighbours 1 W at 1.77 Å, 1 Ho at 2.25 Å
O ×2 at 0.6618 0.5050 0.4468; neighbours 2 W at 1.78–2.81 Å, 1 Ho at 2.26 Å
O ×2 at 0.6546 0.7882 0.7025; neighbours 1 W at 1.82 Å, 2 Ho at 2.28–2.41 Å
Volume 122.2 Å³ per formula unit, formation energy −18.81 eV per formula unit

---

### InI2Br
Space group P1 (No. 1), 8 atoms in the conventional cell
Cell: a = 6.983 Å, b = 7.070 Å, c = 7.716 Å, α = 90.63 °, β = 115.98 °, γ = 119.45 °
In ×1 at 0.5875 0.2935 0.8744; neighbours 2 Br at 2.70–2.72 Å, 4 I at 2.87–2.89 Å
In ×1 at 0.2496 0.6214 0.8717; neighbours 2 Br at 2.70 Å, 4 I at 2.87–2.89 Å
I ×1 at 0.4313 0.0397 0.1288; neighbours 2 In at 2.88 Å
I ×1 at 0.0888 0.2111 0.6196; neighbours 2 In at 2.87–2.88 Å
I ×1 at 0.7499 0.5414 0.6215; neighbours 2 In at 2.87–2.89 Å
I ×1 at 0.4215 0.8763 0.6230; neighbours 2 In at 2.89 Å
Br ×1 at 0.7016 0.6674 0.1055; neighbours 2 In at 2.70 Å
Br ×1 at 0.0688 0.3986 0.1040; neighbours 2 In at 2.70–2.72 Å
Volume 142.7 Å³ per formula unit, formation energy −2.86 eV per formula unit